# Lowest-energy products of mixtures of solids, 0 K (calculated, machine-learned potential)

ReCl4 + 2 Co = Re + 2 CoCl2
Formation energies (kcal/mol): ReCl4 -82; Co 0; Re 0; CoCl2 -75.
ΔE = 1×(0) + 2×(-75) − 1×(-82) − 2×(0) = -68 ± 3 kcal/mol

AuF3 + Y = Au + YF3
Formation energies (kcal/mol): AuF3 -88.5; Y 0.0; Au 0.0; YF3 -414.5.
ΔE = 1×(0.0) + 1×(-414.5) − 1×(-88.5) − 1×(0.0) ≈ -326 ± 2 kcal/mol

LuBr3 + FeBr2: no products of lower energy found

Li2S + Mn: no products of lower energy found

TmCl3 + SnCl2: no products of lower energy found

4 PbF2 + 3 ErF3 = Pb4Er3F17
Formation energies (kcal/mol): PbF2 -160.6; ErF3 -408.0; Pb4Er3F17 -1888.2.
ΔE = 1×(-1888.2) − 4×(-160.6) − 3×(-408.0) ≈ -22 ± 4 kcal/mol

NiO + SrO: no products of lower energy found

InBr3 + CdBr2: no products of lower energy found

HoCl3 + YCl3: no products of lower energy found

MnS + Sn: no products of lower energy found

CdTe + Ir: no products of lower energy found

YF3 + Co: no products of lower energy found

SnI4 + ZrI4: no products of lower energy found

2 Nb2O5 + In → 3 NbO2 + InNbO4
Formation energies (eV): Nb2O5 −19.89; In 0.00; NbO2 −8.25; InNbO4 −15.10.
ΔE = 3×(−8.25) + 1×(−15.10) − 2×(−19.89) − 1×(0.00) = −0.07 ± 0.3 eV

3 SiSe2 + 4 Pu → 3 Si + 2 Pu2Se3
Formation energies (eV): SiSe2 −1.57; Pu 0.00; Si 0.00; Pu2Se3 −9.86.
ΔE = 3×(0.00) + 2×(−9.86) − 3×(−1.57) − 4×(0.00) = −15.01 ± 0.5 eV

GeS2 + Gd2S3: no products of lower energy found

Ho2Te3 + Cr: no products of lower energy found

Dy2O3 + Ru: no products of lower energy found

BaF2 + UF6: no products of lower energy found

BeTe + PbTe: no products of lower energy found